Crystal structures (calculated, ±0.05 eV per atom)

Rb2BaCl4
Space group I-42d (No. 122), 28 atoms in the conventional cell
Cell: a = 9.408 Å, c = 9.529 Å
Rb ×8 at 0.3867 0.2500 0.6250; neighbours 8 Cl at 3.19–3.43 Å
Ba ×4 at 0.5000 0.0000 0.2500; neighbours 8 Cl at 3.11–3.30 Å
Cl ×16 at 0.8204 0.4292 0.0398; neighbours 2 Ba at 3.11–3.30 Å, 4 Rb at 3.19–3.43 Å
Volume 210.9 Å³ per formula unit, formation energy −17.98 eV per formula unit
Same arrangement of atoms: EuGd2S4, CaNd2S4, YbDy2S4, Sm2EuSe4

Mg6NiSn
Space group P4_2cm (No. 101), 32 atoms in the conventional cell
Cell: a = 9.881 Å, c = 6.833 Å
Mg ×8 at 0.7408 0.0207 0.2283; neighbours 2 Ni at 2.63–2.67 Å, 9 Mg at 2.98–3.44 Å, 1 Sn at 3.12 Å
Mg ×8 at 0.5350 0.8492 0.0275; neighbours 1 Ni at 2.74 Å, 2 Sn at 2.95–3.06 Å, 9 Mg at 2.98–3.49 Å
Mg ×2 at 0.0000 0.0000 0.4739; neighbours 2 Ni at 2.68 Å, 10 Mg at 3.07–3.42 Å
Mg ×2 at 0.5000 0.5000 0.9999; neighbours 4 Sn at 2.91–2.98 Å, 8 Mg at 3.31–3.47 Å
Mg ×4 at 0.7226 0.7226 0.3336; neighbours 1 Ni at 2.54 Å, 1 Sn at 2.88 Å, 7 Mg at 3.04–3.31 Å
Ni ×4 at 0.8092 0.8092 0.0073; neighbours 8 Mg at 2.54–2.74 Å, 1 Sn at 2.65 Å
Sn ×4 at 0.6714 0.6714 0.7414; neighbours 1 Ni at 2.65 Å, 9 Mg at 2.88–3.12 Å
Volume 166.8 Å³ per formula unit, formation energy −1.15 eV per formula unit

Er5Ni3Al3Ge4
Space group Pmmn (No. 59), 30 atoms in the conventional cell, origin choice 2
Cell: a = 4.148 Å, b = 19.016 Å, c = 6.815 Å
Er ×4 at 0.7500 0.3810 0.4960; neighbours 4 Ni at 2.87–3.00 Å, 5 Ge at 2.90–3.28 Å, 4 Al at 3.21–3.25 Å, 5 Er at 3.50–4.15 Å
Er ×4 at 0.2500 0.5711 0.0007; neighbours 5 Ge at 2.89–2.97 Å, 3 Ni at 2.91–3.18 Å, 2 Al at 3.16 Å, 7 Er at 3.41–4.15 Å
Er ×2 at 0.2500 0.7500 0.8861; neighbours 1 Ni at 2.79 Å, 4 Ge at 2.93 Å, 6 Al at 3.20 Å, 6 Er at 3.49–4.15 Å
Al ×4 at 0.2500 0.3222 0.8162; neighbours 2 Ni at 2.60 Å, 2 Al at 2.73–2.74 Å, 2 Ge at 2.74–2.77 Å, 6 Er at 3.16–3.21 Å
Al ×2 at 0.7500 0.7500 0.5295; neighbours 2 Ni at 2.62 Å, 2 Ge at 2.66 Å, 2 Al at 2.73 Å, 6 Er at 3.20–3.25 Å
Ni ×4 at 0.7500 0.5261 0.6695; neighbours 4 Ge at 2.42–2.53 Å, 6 Er at 2.91–3.18 Å
Ni ×2 at 0.2500 0.7500 0.2949; neighbours 6 Al at 2.60–2.62 Å, 3 Er at 2.79–2.87 Å
Ge ×4 at 0.2500 0.3537 0.2078; neighbours 1 Ni at 2.43 Å, 2 Al at 2.66–2.74 Å, 6 Er at 2.89–2.93 Å
Ge ×4 at 0.2500 0.0383 0.7010; neighbours 3 Ni at 2.42–2.53 Å, 1 Al at 2.77 Å, 6 Er at 2.92–3.28 Å
Volume 268.8 Å³ per formula unit, formation energy −13.10 eV per formula unit

Crystal structures (±1.2 kcal/mol per atom)

### KAgCO3
Space group Ibca (No. 73), 48 atoms in the conventional cell
Cell: a = 5.677 Å, b = 5.865 Å, c = 20.341 Å
K ×8 at 0.0000 0.7500 0.6806; neighbours 9 O at 2.64–2.94 Å
Ag ×8 at 0.2500 0.8661 0.5000; neighbours 2 O at 2.07 Å
C ×8 at 0.5000 0.2500 0.8726; neighbours 3 O at 1.27–1.29 Å
O ×8 at 0.5000 0.2500 0.8102; neighbours 1 C at 1.27 Å, 5 K at 2.64–2.94 Å
O ×16 at 0.6399 0.3881 0.9032; neighbours 1 C at 1.29 Å, 1 Ag at 2.07 Å, 2 K at 2.78–2.84 Å
Volume 84.7 Å³ per formula unit, formation energy -203 kcal/mol

### CePaO4
Space group I4_1/amd (No. 141), 24 atoms in the conventional cell, origin choice 2
Cell: a = 5.488 Å, c = 10.807 Å
Ce ×4 at 0.5000 0.7500 0.8750; neighbours 8 O at 2.43 Å
Pa ×4 at 0.5000 0.7500 0.3750; neighbours 8 O at 2.30 Å
O ×16 at 0.7300 0.0000 0.5000; neighbours 2 Pa at 2.30 Å, 2 Ce at 2.43 Å
Volume 81.4 Å³ per formula unit, formation energy -558 kcal/mol

### K8NO3
Space group R-3m (No. 166), 36 atoms in the conventional cell
Cell: a = 9.193 Å, c = 10.877 Å
K ×18 at 0.8402 0.1598 0.4139; neighbours 3 O at 2.74 Å, 1 N at 2.90 Å
K ×6 at 0.0000 0.0000 0.7608; neighbours 1 N at 2.60 Å, 3 O at 2.84 Å
N ×3 at 0.6667 0.3333 0.3333; neighbours 8 K at 2.60–2.90 Å
O ×9 at 0.8333 0.6667 0.6667; neighbours 8 K at 2.74–2.84 Å
Volume 265.4 Å³ per formula unit, formation energy -205 kcal/mol

### K2BeO2
Space group P2_1/c (No. 14), 20 atoms in the conventional cell
Cell: a = 7.041 Å, b = 5.674 Å, c = 10.506 Å, β = 131.79 °
K ×4 at 0.5267 0.6635 0.3890; neighbours 6 O at 2.66–3.12 Å
K ×4 at 0.8569 0.5650 0.2602; neighbours 7 O at 2.65–3.47 Å
Be ×4 at 0.8502 0.0844 0.4752; neighbours 3 O at 1.49–1.59 Å
O ×4 at 0.3675 0.7948 0.5590; neighbours 1 Be at 1.49 Å, 7 K at 2.66–3.12 Å
O ×4 at 0.0072 0.6406 0.0904; neighbours 2 Be at 1.58 Å, 6 K at 2.65–3.47 Å
Volume 78.2 Å³ per formula unit, formation energy -243 kcal/mol

### TlTcO2
Space group Fd-3m (No. 227), 64 atoms in the conventional cell, origin choice 2
Cell: a = 9.522 Å
Tl ×16 at 0.5000 0.7500 0.7500; neighbours 6 O at 2.70 Å
Tc ×16 at 0.0000 0.7500 0.7500; neighbours 6 O at 2.13 Å
O ×32 at 0.7198 0.2198 0.7198; neighbours 3 Tc at 2.13 Å, 3 Tl at 2.70 Å
Volume 54.0 Å³ per formula unit, formation energy -67 kcal/mol

### LiPd
Space group Pm-3m (No. 221), 2 atoms in the conventional cell
Cell: a = 2.941 Å
Li ×1 at 0.5000 0.5000 0.5000; neighbours 8 Pd at 2.55 Å, 6 Li at 2.94 Å
Pd ×1 at 0.0000 0.0000 0.0000; neighbours 8 Li at 2.55 Å, 6 Pd at 2.94 Å
Volume 25.4 Å³ per formula unit, formation energy -17 kcal/mol

### LiAlH2SiO5
Space group Pc (No. 7), 40 atoms in the conventional cell
Cell: a = 5.369 Å, b = 7.159 Å, c = 11.690 Å, β = 90.11 °
Li ×2 at 0.3466 0.7901 0.4234; neighbours 4 O at 1.96–2.02 Å
Li ×2 at 0.8466 0.2903 0.0764; neighbours 4 O at 1.96–2.02 Å
Al ×2 at 0.5800 0.3167 0.6875; neighbours 4 O at 1.71–1.81 Å
Al ×2 at 0.0848 0.8167 0.8124; neighbours 4 O at 1.70–1.81 Å
Si ×2 at 0.0803 0.0957 0.6901; neighbours 4 O at 1.59–1.68 Å
Si ×2 at 0.5848 0.5955 0.8100; neighbours 4 O at 1.59–1.68 Å
H ×2 at 0.7824 0.9119 0.4239; neighbours 1 O at 0.97 Å
H ×2 at 0.2825 0.4119 0.0760; neighbours 1 O at 0.97 Å
H ×2 at 0.6834 0.0215 0.5284; neighbours 1 O at 0.97 Å
H ×2 at 0.1819 0.4776 0.4722; neighbours 1 O at 0.97 Å
O ×2 at 0.3375 0.3062 0.3574; neighbours 1 Si at 1.60 Å, 1 Al at 1.70 Å
O ×2 at 0.8313 0.8093 0.1427; neighbours 1 Si at 1.60 Å, 1 Al at 1.71 Å
O ×2 at 0.6619 0.0938 0.9859; neighbours 2 H at 0.97 Å, 2 Li at 2.02 Å
O ×2 at 0.0932 0.9324 0.3323; neighbours 1 Si at 1.68 Å, 1 Al at 1.81 Å, 1 Li at 2.00 Å
O ×2 at 0.8242 0.7015 0.8579; neighbours 1 Si at 1.59 Å, 1 Al at 1.71 Å
O ×2 at 0.5729 0.6295 0.3367; neighbours 1 Si at 1.64 Å, 1 Al at 1.79 Å, 1 Li at 1.96 Å
O ×2 at 0.3151 0.2065 0.6420; neighbours 1 Si at 1.59 Å, 1 Al at 1.71 Å
O ×2 at 0.1617 0.4060 0.0139; neighbours 2 H at 0.97 Å, 2 Li at 2.02 Å
O ×2 at 0.0738 0.1293 0.1631; neighbours 1 Si at 1.64 Å, 1 Al at 1.79 Å, 1 Li at 1.96 Å
O ×2 at 0.5944 0.5672 0.6676; neighbours 1 Si at 1.68 Å, 1 Al at 1.81 Å, 1 Li at 2.00 Å
Volume 112.3 Å³ per formula unit, formation energy -568 kcal/mol

### HoBi3
Space group I4/mmm (No. 139), 8 atoms in the conventional cell
Cell: a = 4.569 Å, c = 11.002 Å
Ho ×2 at 0.5000 0.5000 0.5000; neighbours 12 Bi at 3.23–3.58 Å, 4 Ho at 4.57 Å
Bi ×4 at 0.5000 0.0000 0.7500; neighbours 8 Bi at 3.23–3.58 Å, 4 Ho at 3.58 Å
Bi ×2 at 0.0000 0.0000 0.5000; neighbours 4 Ho at 3.23 Å, 8 Bi at 3.58 Å
Volume 114.8 Å³ per formula unit, formation energy -41 kcal/mol